Relaxed crystal structures (computed, machine-learned potential, ±6 kJ/mol per atom)

### YCo2Rh2B4
Space group P4_2mc (No. 105), 18 atoms in the conventional cell
Cell: a = 5.178 Å, c = 7.173 Å
Y ×2 at 0.5000 0.0000 0.2553
Co ×4 at 0.7518 0.5000 0.1088
B ×4 at 0.3351 0.5000 0.4036
B ×4 at 0.1821 0.0000 0.5942
Rh ×4 at 0.7473 0.0000 0.8907
Volume 96.2 Å³ per formula unit, formation energy -436 kJ/mol

### NbMo2W
Space group Fm-3m (No. 225), 16 atoms in the conventional cell
Cell: a = 6.354 Å
Nb ×4 at 0.5000 0.0000 0.0000
Mo ×8 at 0.2500 0.7500 0.2500
W ×4 at 0.0000 0.0000 0.0000
Volume 64.1 Å³ per formula unit, formation energy -37 kJ/mol

### Li2PmGa
Space group Fm-3m (No. 225), 16 atoms in the conventional cell
Cell: a = 6.665 Å
Li ×8 at 0.2500 0.2500 0.7500
Pm ×4 at 0.5000 0.5000 0.5000
Ga ×4 at 0.0000 0.0000 0.0000
Volume 74.0 Å³ per formula unit, formation energy -114 kJ/mol

### Nd4PtCd
Space group F-43m (No. 216), 96 atoms in the conventional cell
Cell: a = 13.921 Å
Nd ×16 at 0.8516 0.8516 0.8516
Nd ×24 at 0.6913 0.0000 0.0000
Nd ×24 at 0.0644 0.2500 0.2500
Cd ×16 at 0.0794 0.0794 0.0794
Pt ×16 at 0.6431 0.6431 0.6431
Volume 168.6 Å³ per formula unit, formation energy -317 kJ/mol

### PuFeC2
Space group P4/nmm (No. 129), 8 atoms in the conventional cell, origin choice 2
Cell: a = 3.488 Å, c = 7.460 Å
Pu ×2 at 0.7500 0.7500 0.6707
Fe ×2 at 0.7500 0.2500 0.0000
C ×2 at 0.7500 0.7500 0.1577
C ×2 at 0.7500 0.7500 0.3537
Volume 45.4 Å³ per formula unit, formation energy -72 kJ/mol

### UP3
Space group P6_3/mmc (No. 194), 8 atoms in the conventional cell
Cell: a = 5.457 Å, c = 5.245 Å
U ×2 at 0.3333 0.6667 0.7500
P ×6 at 0.1859 0.3719 0.2500
Volume 67.6 Å³ per formula unit, formation energy -244 kJ/mol

### BaFe2O4
Space group Cmc2_1 (No. 36), 56 atoms in the conventional cell
Cell: a = 8.388 Å, b = 19.043 Å, c = 5.368 Å
Ba ×4 at 0.0000 0.3830 0.2750
Ba ×4 at 0.5000 0.3677 0.2350
Fe ×8 at 0.2096 0.2904 0.7472
Fe ×8 at 0.2216 0.4562 0.7684
O ×4 at 0.5000 0.2155 0.1451
O ×4 at 0.5000 0.0489 0.2597
O ×8 at 0.2134 0.2913 0.0953
O ×8 at 0.2948 0.3737 0.6208
O ×8 at 0.7781 0.0388 0.6035
Volume 107.2 Å³ per formula unit, formation energy -1466 kJ/mol

### LiPt2Al
Space group Fm-3m (No. 225), 16 atoms in the conventional cell
Cell: a = 5.929 Å
Li ×4 at 0.5000 0.5000 0.5000
Al ×4 at 0.5000 0.0000 0.5000
Pt ×8 at 0.2500 0.7500 0.2500
Volume 52.1 Å³ per formula unit, formation energy -346 kJ/mol